# BaLaI5 polymorphs (computed, from a machine-learned potential, ±5 kJ/mol)

A) P1, 273.6 Å³ per formula unit, relative energy 0.0 kJ/mol; a = 6.339 Å, b = 7.887 Å, c = 11.415 Å, α = 89.0 °, β = 73.9 °, γ = 86.3 °
   Ba: 10 I at 3.54–4.46 Å
   La: 8 I at 3.21–3.44 Å
   I: 1 to 2 La at 3.21–3.44 Å, 1 to 3 Ba at 3.54–4.46 Å
B) P-1, 339.8 Å³ per formula unit, relative energy 76.1 kJ/mol; a = 7.980 Å, b = 7.988 Å, c = 12.134 Å, α = 72.8 °, β = 72.8 °, γ = 70.5 °
   Ba: 7 I at 3.41–3.88 Å
   La: 6 I at 3.10–3.16 Å
   I: 1 to 2 La at 3.10–3.16 Å, 1 to 2 Ba at 3.41–3.88 Å
C) P2_1, 284.9 Å³ per formula unit, relative energy 28.9 kJ/mol; a = 8.006 Å, b = 12.430 Å, c = 11.471 Å, β = 93.5 °
   Ba: 7 to 8 I at 3.45–3.85 Å
   La: 8 I at 3.13–3.53 Å
   I: 1 to 2 La at 3.13–3.53 Å, 1 to 3 Ba at 3.45–3.85 Å